Crystal structures (calculated, from a machine-learned potential, ±1.2 kcal/mol per atom)

Lu3Ir
Space group Pnma (No. 62), 16 atoms in the conventional cell
Cell: a = 7.142 Å, b = 8.833 Å, c = 6.220 Å
Lu ×8 at 0.1767 0.5592 0.8271; neighbours 3 Ir at 2.80–3.06 Å, 11 Lu at 3.37–3.98 Å
Lu ×4 at 0.0332 0.7500 0.3821; neighbours 3 Ir at 2.70–3.77 Å, 12 Lu at 3.38–3.98 Å
Ir ×4 at 0.3868 0.7500 0.5353; neighbours 9 Lu at 2.70–3.77 Å
Volume 98.1 Å³ per formula unit, formation energy −54 kcal/mol

---

Sr2LuIrO6
Space group P2_1/c (No. 14), 20 atoms in the conventional cell
Cell: a = 5.722 Å, b = 5.728 Å, c = 9.889 Å, β = 125.11 °
Sr ×4 at 0.2432 0.5299 0.7490; neighbours 12 O at 2.53–3.38 Å
Lu ×2 at 0.5000 0.0000 0.0000; neighbours 6 O at 2.16 Å
Ir ×2 at 0.0000 0.5000 0.0000; neighbours 6 O at 1.96 Å
O ×4 at 0.7644 0.7045 0.0346; neighbours 1 Ir at 1.96 Å, 1 Lu at 2.16 Å, 4 Sr at 2.55–3.35 Å
O ×4 at 0.6965 0.4871 0.7630; neighbours 1 Ir at 1.96 Å, 1 Lu at 2.16 Å, 4 Sr at 2.53–3.22 Å
O ×4 at 0.1669 0.7717 0.9645; neighbours 1 Ir at 1.96 Å, 1 Lu at 2.17 Å, 4 Sr at 2.54–3.38 Å
Volume 132.6 Å³ per formula unit, formation energy −608 kcal/mol